## Crystal structures (computed, ±1.2 kcal/mol per atom)

### PrPd2In4
Space group Pmc2_1 (No. 26), 70 atoms in the conventional cell
Cell: a = 4.528 Å, b = 9.806 Å, c = 32.550 Å
Pr ×2 at 0.0000 0.9586 0.6390; neighbours 11 In at 3.14–3.65 Å, 7 Pd at 3.37–3.92 Å, 2 Pr at 4.53 Å
Pr ×2 at 0.0000 0.8253 0.3378; neighbours 11 In at 3.18–3.57 Å, 6 Pd at 3.32–3.83 Å, 3 Pr at 4.53–5.03 Å
Pr ×2 at 0.0000 0.7853 0.9382; neighbours 11 In at 3.14–3.72 Å, 6 Pd at 3.37–3.81 Å, 3 Pr at 4.53–5.03 Å
Pr ×2 at 0.5000 0.7021 0.4999; neighbours 11 In at 3.16–3.56 Å, 6 Pd at 3.26–3.82 Å, 2 Pr at 4.53 Å
Pr ×2 at 0.5000 0.4571 0.6989; neighbours 11 In at 3.16–3.77 Å, 7 Pd at 3.30–3.96 Å, 2 Pr at 4.53 Å
In ×2 at 0.0000 0.9663 0.7500; neighbours 4 Pd at 2.69–2.90 Å, 7 In at 3.04–3.47 Å, 2 Pr at 3.51–3.62 Å
In ×2 at 0.0000 0.8778 0.4392; neighbours 2 Pd at 2.69 Å, 6 In at 3.10–3.21 Å, 4 Pr at 3.30–3.46 Å
In ×2 at 0.0000 0.8267 0.8334; neighbours 4 Pd at 2.74 Å, 6 In at 3.04–3.28 Å, 2 Pr at 3.41–3.43 Å
In ×2 at 0.0000 0.8057 0.0523; neighbours 5 Pd at 2.71–2.85 Å, 6 In at 3.04–3.43 Å, 2 Pr at 3.65–3.72 Å
In ×2 at 0.0000 0.7124 0.5674; neighbours 3 Pd at 2.71–2.75 Å, 6 In at 2.88–3.34 Å, 3 Pr at 3.16–3.36 Å
In ×2 at 0.0000 0.6151 0.6508; neighbours 3 Pd at 2.71–2.73 Å, 6 In at 2.88–3.47 Å, 3 Pr at 3.16–3.39 Å
In ×2 at 0.0000 0.5301 0.8612; neighbours 5 Pd at 2.71–2.86 Å, 6 In at 3.04–3.38 Å, 2 Pr at 3.54–3.57 Å
In ×2 at 0.0000 0.4693 0.5088; neighbours 3 Pd at 2.73–2.76 Å, 6 In at 3.04–3.31 Å, 3 Pr at 3.23–3.39 Å
In ×2 at 0.0000 0.4490 0.7711; neighbours 4 Pd at 2.75–2.78 Å, 5 In at 3.04–3.30 Å, 3 Pr at 3.26–3.46 Å
In ×2 at 0.0000 0.3101 0.6405; neighbours 3 Pd at 2.75 Å, 6 In at 3.01–3.32 Å, 3 Pr at 3.29–3.45 Å
In ×2 at 0.5000 0.9808 0.8899; neighbours 2 Pd at 2.77–2.79 Å, 6 In at 3.10–3.28 Å, 4 Pr at 3.36–3.41 Å
In ×2 at 0.5000 0.9520 0.5701; neighbours 4 Pd at 2.71–2.80 Å, 5 In at 2.91–3.33 Å, 3 Pr at 3.19–3.35 Å
In ×2 at 0.5000 0.9488 0.9859; neighbours 3 Pd at 2.73 Å, 6 In at 2.91–3.43 Å, 3 Pr at 3.18–3.45 Å
In ×2 at 0.5000 0.8780 0.1841; neighbours 3 Pd at 2.71–2.75 Å, 6 In at 2.90–3.47 Å, 3 Pr at 3.14–3.32 Å
In ×2 at 0.5000 0.8102 0.6956; neighbours 3 Pd at 2.76 Å, 6 In at 3.07–3.30 Å, 3 Pr at 3.26–3.46 Å
In ×2 at 0.5000 0.7957 0.2695; neighbours 4 Pd at 2.72–2.77 Å, 5 In at 2.90–3.31 Å, 3 Pr at 3.19–3.38 Å
In ×2 at 0.5000 0.6728 0.7803; neighbours 5 Pd at 2.76–2.86 Å, 5 In at 3.07–3.22 Å, 1 Pr at 3.39 Å
In ×2 at 0.5000 0.5631 0.9366; neighbours 4 Pd at 2.73–2.79 Å, 5 In at 2.91–3.35 Å, 3 Pr at 3.14–3.32 Å
In ×2 at 0.5000 0.4676 0.5832; neighbours 3 Pd at 2.66–2.73 Å, 8 In at 3.31–3.47 Å, 2 Pr at 3.56–3.77 Å
In ×2 at 0.5000 0.2999 0.8951; neighbours 3 Pd at 2.73–2.76 Å, 6 In at 2.91–3.38 Å, 3 Pr at 3.18–3.41 Å
Pd ×2 at 0.0000 0.9395 0.5198; neighbours 7 In at 2.69–2.80 Å, 4 Pr at 3.31–3.88 Å
Pd ×2 at 0.0000 0.7767 0.2210; neighbours 7 In at 2.69–2.77 Å, 4 Pr at 3.30–3.83 Å
Pd ×2 at 0.0000 0.6976 0.7302; neighbours 7 In at 2.71–2.80 Å, 3 Pr at 3.42–3.92 Å
Pd ×2 at 0.0000 0.3969 0.9341; neighbours 7 In at 2.70–2.79 Å, 4 Pr at 3.26–3.82 Å
Pd ×2 at 0.5000 0.9524 0.8053; neighbours 7 In at 2.73–2.90 Å, 1 Pd at 3.08 Å, 2 Pr at 3.32 Å
Pd ×2 at 0.5000 0.7960 0.1045; neighbours 7 In at 2.68–2.83 Å, 1 Pd at 3.16 Å, 3 Pr at 3.49–3.95 Å
Pd ×2 at 0.5000 0.7169 0.6155; neighbours 7 In at 2.66–2.76 Å, 4 Pr at 3.37–3.77 Å
Pd ×2 at 0.5000 0.7084 0.8650; neighbours 7 In at 2.73–2.86 Å, 2 Pd at 3.08–3.14 Å, 2 Pr at 3.37 Å
Pd ×2 at 0.5000 0.6854 0.0132; neighbours 7 In at 2.73–2.85 Å, 1 Pd at 3.16 Å, 3 Pr at 3.47–3.82 Å
Pd ×2 at 0.5000 0.4246 0.8201; neighbours 7 In at 2.72–2.83 Å, 1 Pd at 3.14 Å, 3 Pr at 3.39–3.96 Å
Volume 144.5 Å³ per formula unit, formation energy -120 kcal/mol

### PrPdIn2
Space group I4mm (No. 107), 80 atoms in the conventional cell
Cell: a = 13.872 Å, c = 9.180 Å
Pr ×2 at 0.0000 0.0000 0.0125; neighbours 4 Pd at 3.04 Å, 8 In at 3.36–3.41 Å, 6 Pr at 4.14–4.89 Å
Pr ×8 at 0.7187 0.0000 0.6185; neighbours 5 Pd at 3.11–3.92 Å, 9 In at 3.16–3.45 Å, 3 Pr at 3.96–4.12 Å
Pr ×8 at 0.7966 0.7966 0.1310; neighbours 4 Pd at 3.06–3.21 Å, 10 In at 3.20–3.77 Å, 5 Pr at 4.12–4.94 Å
Pr ×2 at 0.0000 0.0000 0.5447; neighbours 4 Pd at 3.23 Å, 8 In at 3.31–3.44 Å, 6 Pr at 3.96–4.89 Å
In ×16 at 0.6473 0.1407 0.8795; neighbours 3 Pd at 2.83–2.88 Å, 4 In at 3.02–3.48 Å, 4 Pr at 3.19–3.24 Å
In ×8 at 0.8339 0.0000 0.2865; neighbours 3 Pd at 2.78–2.93 Å, 5 Pr at 3.20–3.44 Å, 5 In at 3.26–3.48 Å
In ×8 at 0.1343 0.1343 0.7852; neighbours 3 Pd at 2.81–2.95 Å, 2 In at 3.15 Å, 6 Pr at 3.16–3.48 Å
In ×8 at 0.3830 0.0000 0.1404; neighbours 3 Pd at 2.74–2.82 Å, 6 In at 3.02–3.29 Å, 4 Pr at 3.45–3.77 Å
Pd ×8 at 0.2177 0.0000 0.9772; neighbours 6 In at 2.74–2.93 Å, 4 Pr at 3.04–3.41 Å
Pd ×4 at 0.5000 0.0000 0.3891; neighbours 8 In at 2.80–2.83 Å, 4 Pr at 3.69–3.92 Å
Pd ×8 at 0.1605 0.1605 0.4683; neighbours 5 In at 2.78–2.95 Å, 5 Pr at 3.06–3.23 Å
Volume 88.3 Å³ per formula unit, formation energy -75 kcal/mol

### Pr2Pd2In
Space group P4/mbm (No. 127), 10 atoms in the conventional cell
Cell: a = 7.736 Å, c = 3.859 Å
Pr ×4 at 0.3244 0.8244 0.5000; neighbours 6 Pd at 2.89–3.06 Å, 4 In at 3.44 Å, 7 Pr at 3.84–4.04 Å
In ×2 at 0.0000 0.0000 0.0000; neighbours 4 Pd at 3.04 Å, 8 Pr at 3.44 Å
Pd ×4 at 0.3718 0.1282 0.0000; neighbours 1 Pd at 2.80 Å, 6 Pr at 2.89–3.06 Å, 2 In at 3.04 Å
Volume 115.5 Å³ per formula unit, formation energy -104 kcal/mol